Crystal structures (calculated, ±5 kJ/mol per atom)

K2AgAuBr6
Space group I4/mmm (No. 139), 20 atoms in the conventional cell
Cell: a = 7.487 Å, c = 11.323 Å
K ×4 at 0.5000 0.0000 0.2500
Ag ×2 at 0.5000 0.5000 0.0000
Au ×2 at 0.0000 0.0000 0.0000
Br ×8 at 0.2302 0.2302 0.0000
Br ×4 at 0.0000 0.0000 0.2791
Volume 317.3 Å³ per formula unit, formation energy -881 kJ/mol

K2V3P2O13F2
Space group P-1 (No. 2), 44 atoms in the conventional cell
Cell: a = 7.141 Å, b = 8.859 Å, c = 10.334 Å, α = 107.13 °, β = 99.43 °, γ = 90.58 °
K ×2 at 0.8586 0.5575 0.7845
K ×2 at 0.2176 0.8551 0.1965
V ×2 at 0.9702 0.7718 0.5454
V ×2 at 0.6865 0.6298 0.0720
V ×2 at 0.4454 0.2434 0.4545
P ×2 at 0.7061 0.9444 0.3491
P ×2 at 0.7124 0.4547 0.3469
O ×2 at 0.8872 0.0292 0.3429
O ×2 at 0.5401 0.0578 0.3662
O ×2 at 0.7379 0.8888 0.4810
O ×2 at 0.6321 0.8112 0.2226
O ×2 at 0.5293 0.3624 0.3582
O ×2 at 0.6774 0.5082 0.2237
O ×2 at 0.7473 0.5979 0.4846
O ×2 at 0.8803 0.3521 0.3515
O ×2 at 0.0493 0.7295 0.4039
O ×2 at 0.9194 0.6369 0.0966
O ×2 at 0.5884 0.2983 0.5962
O ×2 at 0.6368 0.7153 0.9541
O ×2 at 0.5792 0.0286 0.0070
F ×2 at 0.6315 0.4194 0.9450
F ×2 at 0.2027 0.1798 0.3044
Volume 307.5 Å³ per formula unit, formation energy -5205 kJ/mol

PrAu2Cd
Space group Fm-3m (No. 225), 16 atoms in the conventional cell
Cell: a = 7.009 Å
Pr ×4 at 0.0000 0.0000 0.0000
Cd ×4 at 0.5000 0.5000 0.5000
Au ×8 at 0.7500 0.7500 0.7500
Volume 86.1 Å³ per formula unit, formation energy -240 kJ/mol

Bi4V2O11
Space group P1 (No. 1), 17 atoms in the conventional cell
Cell: a = 4.942 Å, b = 7.593 Å, c = 7.643 Å, α = 80.08 °, β = 78.63 °, γ = 89.59 °
V ×1 at 0.0699 0.3967 0.4907
V ×1 at 0.8653 0.8780 0.8935
Bi ×1 at 0.8267 0.3573 0.0878
Bi ×1 at 0.3396 0.9991 0.1564
Bi ×1 at 0.5010 0.0710 0.5784
Bi ×1 at 0.4621 0.6220 0.6956
O ×1 at 0.7215 0.7177 0.0576
O ×1 at 0.2109 0.2479 0.0448
O ×1 at 0.2176 0.8941 0.8776
O ×1 at 0.6976 0.0745 0.9432
O ×1 at 0.9796 0.4753 0.2888
O ×1 at 0.4056 0.8340 0.4954
O ×1 at 0.4042 0.4536 0.4937
O ×1 at 0.0646 0.1662 0.5287
O ×1 at 0.8625 0.4779 0.6669
O ×1 at 0.6226 0.1396 0.2823
O ×1 at 0.7821 0.8321 0.6945
Volume 276.9 Å³ per formula unit, formation energy -2716 kJ/mol